Crystal structures (calculated, ±5 kJ/mol per atom)

Li3Ti3VO8
Space group C2 (No. 5), 60 atoms in the conventional cell
Cell: a = 10.295 Å, b = 5.853 Å, c = 10.122 Å, β = 109.07 °
Li ×4 at 0.4991 0.0016 0.7533; neighbours 6 O at 2.13–2.19 Å
Li ×4 at 0.5008 0.4944 0.2456; neighbours 6 O at 2.10–2.24 Å
Li ×2 at 0.5000 0.2430 0.5000; neighbours 6 O at 2.12–2.15 Å
Li ×2 at 0.5000 0.7496 0.0000; neighbours 6 O at 2.11–2.21 Å
Ti ×4 at 0.2546 0.5097 0.4955; neighbours 6 O at 1.98–2.08 Å, 1 Ti at 2.78 Å
Ti ×4 at 0.7480 0.4967 0.0022; neighbours 6 O at 1.95–2.05 Å, 1 V at 2.90 Å
Ti ×4 at 0.2556 0.7482 0.2587; neighbours 6 O at 1.95–2.08 Å, 1 Ti at 2.78 Å
V ×4 at 0.2535 0.2497 0.2502; neighbours 6 O at 1.98–2.00 Å, 1 Ti at 2.90 Å
O ×4 at 0.6318 0.7490 0.8785; neighbours 3 Ti at 2.03–2.08 Å, 3 Li at 2.11–2.13 Å
O ×4 at 0.6315 0.2537 0.3772; neighbours 3 Ti at 2.02–2.07 Å, 3 Li at 2.10–2.14 Å
O ×4 at 0.6314 0.4939 0.6294; neighbours 2 Ti at 1.99 Å, 1 V at 2.00 Å, 2 Li at 2.13 Å
O ×4 at 0.6453 0.0015 0.1322; neighbours 1 V at 1.99 Å, 2 Ti at 2.01 Å, 2 Li at 2.16–2.21 Å
O ×4 at 0.6393 0.9992 0.6307; neighbours 2 Ti at 1.95–2.08 Å, 1 V at 1.99 Å, 2 Li at 2.15–2.19 Å
O ×4 at 0.6407 0.5032 0.1292; neighbours 2 Ti at 1.95–2.08 Å, 1 V at 2.00 Å, 2 Li at 2.14–2.16 Å
O ×4 at 0.6427 0.7561 0.3800; neighbours 2 Ti at 1.98–2.00 Å, 1 V at 2.00 Å, 2 Li at 2.17–2.24 Å
O ×4 at 0.6372 0.2469 0.8787; neighbours 1 V at 1.98 Å, 2 Ti at 2.02 Å, 2 Li at 2.13 Å
Volume 144.1 Å³ per formula unit, formation energy -4083 kJ/mol

NdNi2Sb2
Space group I4/mmm (No. 139), 10 atoms in the conventional cell
Cell: a = 4.308 Å, c = 10.574 Å
Nd ×2 at 0.0000 0.0000 0.0000; neighbours 10 Sb at 3.36–3.87 Å, 8 Ni at 3.41 Å, 4 Nd at 4.31 Å
Ni ×4 at 0.0000 0.5000 0.7500; neighbours 4 Sb at 2.48 Å, 4 Ni at 3.05 Å, 4 Nd at 3.41 Å
Sb ×4 at 0.5000 0.5000 0.8658; neighbours 4 Ni at 2.48 Å, 1 Sb at 2.84 Å, 5 Nd at 3.36–3.87 Å
Volume 98.1 Å³ per formula unit, formation energy -350 kJ/mol
Same arrangement of atoms: EuRh2Ge2, SmNi2Sb2, HoFe2Si2, LaCu2Ge2

CuFeS2
Space group P3m1 (No. 156), 4 atoms in the conventional cell
Cell: a = 3.794 Å, c = 6.015 Å
Fe ×1 at 0.3333 0.6667 0.6316; neighbours 4 S at 2.25–2.32 Å
Cu ×1 at 0.6667 0.3333 0.3526; neighbours 4 S at 2.26–2.44 Å
S ×1 at 0.3333 0.6667 0.2567; neighbours 1 Fe at 2.25 Å, 3 Cu at 2.26 Å
S ×1 at 0.6667 0.3333 0.7590; neighbours 3 Fe at 2.32 Å, 1 Cu at 2.44 Å
Volume 75.0 Å³ per formula unit, formation energy -142 kJ/mol

TbNi3Sn2
Space group P6/mmm (No. 191), 18 atoms in the conventional cell
Cell: a = 9.422 Å, c = 4.027 Å
Tb ×1 at 0.0000 0.0000 0.0000; neighbours 6 Ni at 2.98 Å, 12 Sn at 3.65 Å, 2 Tb at 4.03 Å
Tb ×2 at 0.3333 0.6667 0.5000; neighbours 12 Ni at 3.18–3.38 Å, 6 Sn at 3.19 Å, 2 Tb at 4.03 Å
Ni ×6 at 0.1826 0.3652 0.0000; neighbours 4 Sn at 2.55 Å, 4 Ni at 2.60–2.98 Å, 3 Tb at 2.98–3.18 Å
Ni ×3 at 0.5000 0.0000 0.0000; neighbours 4 Ni at 2.60 Å, 4 Sn at 2.61 Å, 4 Tb at 3.38 Å
Sn ×6 at 0.3233 0.0000 0.5000; neighbours 6 Ni at 2.55–2.61 Å, 3 Sn at 3.05–3.33 Å, 4 Tb at 3.19–3.65 Å
Volume 103.2 Å³ per formula unit, formation energy -252 kJ/mol
Same arrangement of atoms: SmNi3Sn2, YNi3Sn2, DyNi3Sn2

Cs4Sr3P12O36
Space group P1 (No. 1), 110 atoms in the conventional cell
Cell: a = 13.419 Å, b = 13.426 Å, c = 13.444 Å, α = 109.51 °, β = 109.36 °, γ = 109.35 °
Cs: neighbours 12 O at 2.99–3.96 Å
Sr: neighbours 8 O at 2.46–2.84 Å
P: neighbours 4 O at 1.47–1.67 Å
O: neighbours 1 to 2 P at 1.47–1.67 Å, 1 to 2 Cs at 2.99–3.96 Å, 0 to 1 Sr at 2.46–2.84 Å
Volume 934.4 Å³ per formula unit, formation energy -13744 kJ/mol

LiInMo3O8
Space group P3m1 (No. 156), 13 atoms in the conventional cell
Cell: a = 5.721 Å, c = 4.978 Å
Li ×1 at 0.3333 0.6667 0.6977; neighbours 4 O at 1.79–1.91 Å
In ×1 at 0.0000 0.0000 0.7284; neighbours 6 O at 2.13–2.18 Å
Mo ×3 at 0.5198 0.4802 0.2520; neighbours 6 O at 1.96–2.09 Å, 2 Mo at 2.52 Å
O ×1 at 0.3333 0.6667 0.0576; neighbours 1 Li at 1.79 Å, 3 Mo at 2.09 Å
O ×3 at 0.3341 0.1671 0.0143; neighbours 2 Mo at 1.96 Å, 1 In at 2.18 Å
O ×1 at 0.6667 0.3333 0.5331; neighbours 3 Mo at 2.02 Å
O ×3 at 0.1746 0.8254 0.4787; neighbours 1 Li at 1.91 Å, 2 Mo at 2.06 Å, 1 In at 2.13 Å
Volume 141.1 Å³ per formula unit, formation energy -2639 kJ/mol
Same arrangement of atoms: MgScMo3O8

---

Crystal structures (±0.7 kcal/mol per atom)

V2OF5
Space group P1 (No. 1), 32 atoms in the conventional cell
Cell: a = 5.073 Å, b = 5.301 Å, c = 16.953 Å, α = 88.45 °, β = 81.50 °, γ = 61.56 °
V ×1 at 0.2472 0.3752 0.1227; neighbours 5 F at 1.89–1.95 Å, 1 O at 1.99 Å
V ×1 at 0.2351 0.8619 0.6234; neighbours 1 O at 1.62 Å, 5 F at 1.93–2.00 Å
V ×1 at 0.5003 0.7462 0.2500; neighbours 5 F at 1.90–1.94 Å, 1 O at 1.99 Å
V ×1 at 0.5001 0.2469 0.7513; neighbours 5 F at 1.89–1.95 Å, 1 O at 2.00 Å
V ×1 at 0.7280 0.1496 0.3692; neighbours 1 O at 1.62 Å, 5 F at 1.91–2.04 Å
V ×1 at 0.7341 0.6013 0.8751; neighbours 1 O at 1.62 Å, 5 F at 1.92–2.05 Å
V ×1 at 0.9943 0.9718 0.0034; neighbours 1 O at 1.62 Å, 5 F at 1.90–2.03 Å
V ×1 at 0.0006 0.5077 0.4995; neighbours 5 F at 1.90–1.96 Å, 1 O at 1.99 Å
O ×1 at 0.0200 0.7084 0.0588; neighbours 2 V at 1.62–1.99 Å
O ×1 at 0.0886 0.6864 0.5866; neighbours 2 V at 1.62–1.99 Å
O ×1 at 0.5412 0.4137 0.3148; neighbours 2 V at 1.62–1.99 Å
O ×1 at 0.5884 0.4227 0.8402; neighbours 2 V at 1.62–2.00 Å
F ×1 at 0.0611 0.1696 0.0888; neighbours 2 V at 1.89–1.97 Å
F ×1 at 0.0199 0.2051 0.5659; neighbours 2 V at 1.91–1.94 Å
F ×1 at 0.4870 0.0612 0.1866; neighbours 2 V at 1.94 Å
F ×1 at 0.0749 0.9519 0.2853; neighbours 2 V at 1.90–1.95 Å
F ×1 at 0.0770 0.4663 0.7886; neighbours 2 V at 1.90–1.95 Å
F ×1 at 0.5614 0.2239 0.0330; neighbours 2 V at 1.90–1.94 Å
F ×1 at 0.4286 0.5885 0.1603; neighbours 2 V at 1.92–1.93 Å
F ×1 at 0.4262 0.0799 0.6616; neighbours 2 V at 1.95–2.00 Å
F ×1 at 0.4305 0.2841 0.4649; neighbours 2 V at 1.92 Å
F ×1 at 0.4808 0.5625 0.6891; neighbours 2 V at 1.92 Å
F ×1 at 0.5738 0.8984 0.3399; neighbours 2 V at 1.91–1.94 Å
F ×1 at 0.5774 0.7228 0.5364; neighbours 2 V at 1.90–1.95 Å
F ×1 at 0.4258 0.7984 0.9655; neighbours 2 V at 1.93 Å
F ×1 at 0.9389 0.3212 0.4107; neighbours 2 V at 1.91–1.96 Å
F ×1 at 0.9306 0.5335 0.2131; neighbours 2 V at 1.92 Å
F ×1 at 0.9292 0.0398 0.7159; neighbours 2 V at 1.92 Å
F ×1 at 0.5224 0.9389 0.8143; neighbours 2 V at 1.89–1.95 Å
F ×1 at 0.9764 0.3128 0.9422; neighbours 2 V at 1.92–2.03 Å
F ×1 at 0.9766 0.8102 0.4333; neighbours 2 V at 1.90–2.04 Å
F ×1 at 0.9235 0.8389 0.9096; neighbours 2 V at 1.90–2.05 Å
Volume 99.0 Å³ per formula unit, formation energy -556 kcal/mol

LiVBO4
Space group I-4 (No. 82), 14 atoms in the conventional cell
Cell: a = 4.476 Å, c = 7.290 Å
Li ×2 at 0.5000 0.5000 0.0000; neighbours 4 O at 2.02 Å
V ×2 at 0.5000 0.5000 0.5000; neighbours 4 O at 1.79 Å
B ×2 at 0.5000 0.0000 0.2500; neighbours 4 O at 1.47 Å
O ×8 at 0.3322 0.7873 0.3641; neighbours 1 B at 1.47 Å, 1 V at 1.79 Å, 1 Li at 2.02 Å
Volume 73.0 Å³ per formula unit, formation energy -401 kcal/mol

Na4LaSnSi2PO12
Space group Cc (No. 9), 84 atoms in the conventional cell
Cell: a = 15.421 Å, b = 9.190 Å, c = 8.909 Å, β = 124.02 °
Na ×4 at 0.1671 0.9045 0.6230; neighbours 7 O at 2.22–2.63 Å
Na ×4 at 0.0329 0.3968 0.2213; neighbours 7 O at 2.30–2.86 Å
Na ×4 at 0.3204 0.4201 0.8750; neighbours 7 O at 2.37–2.82 Å
Na ×4 at 0.2725 0.2644 0.5201; neighbours 5 O at 2.24–2.62 Å
La ×4 at 0.4090 0.2687 0.3117; neighbours 8 O at 2.27–2.80 Å
Si ×4 at 0.0047 0.0520 0.2591; neighbours 4 O at 1.59–1.68 Å
Si ×4 at 0.1520 0.5662 0.5388; neighbours 4 O at 1.59–1.66 Å
Sn ×4 at 0.1040 0.2511 0.6671; neighbours 6 O at 1.97–2.25 Å
P ×4 at 0.3347 0.0813 0.9589; neighbours 4 O at 1.51–1.57 Å
O ×4 at 0.2948 0.1044 0.0785; neighbours 1 P at 1.51 Å, 1 Na at 2.22 Å, 1 La at 2.37 Å
O ×4 at 0.3834 0.5162 0.1774; neighbours 1 Si at 1.62 Å, 3 Na at 2.46–2.51 Å, 1 La at 2.50 Å
O ×4 at 0.5328 0.0947 0.4635; neighbours 1 Si at 1.59 Å, 1 La at 2.27 Å, 2 Na at 2.30–2.82 Å
O ×4 at 0.1669 0.3927 0.8732; neighbours 1 Si at 1.66 Å, 1 Sn at 2.00 Å, 2 Na at 2.37–2.59 Å
O ×4 at 0.0609 0.1115 0.7923; neighbours 1 Si at 1.68 Å, 1 Sn at 2.04 Å, 1 Na at 2.45 Å, 1 La at 2.68 Å
O ×4 at 0.9402 0.3319 0.5485; neighbours 1 P at 1.57 Å, 1 Sn at 2.25 Å, 1 La at 2.80 Å, 2 Na at 2.82–2.86 Å
O ×4 at 0.2352 0.3526 0.2269; neighbours 1 Si at 1.61 Å, 3 Na at 2.43–2.54 Å, 1 La at 2.47 Å
O ×4 at 0.5185 0.3457 0.6295; neighbours 1 Si at 1.59 Å, 2 Na at 2.34–2.39 Å, 1 La at 2.45 Å
O ×4 at 0.3460 0.0812 0.4424; neighbours 1 P at 1.52 Å, 3 Na at 2.34–2.63 Å, 1 La at 2.56 Å
O ×4 at 0.2551 0.1523 0.7720; neighbours 1 P at 1.56 Å, 1 Sn at 2.17 Å, 3 Na at 2.60–2.62 Å
O ×4 at 0.0581 0.1174 0.4624; neighbours 1 Si at 1.63 Å, 1 Sn at 1.97 Å, 1 Na at 2.45 Å
O ×4 at 0.1606 0.3860 0.5583; neighbours 1 Si at 1.66 Å, 1 Sn at 2.05 Å, 3 Na at 2.24–2.52 Å
Volume 261.6 Å³ per formula unit, formation energy -1317 kcal/mol

KNaCuSi4O10
Space group P-1 (No. 2), 34 atoms in the conventional cell
Cell: a = 6.954 Å, b = 7.932 Å, c = 9.736 Å, α = 105.34 °, β = 99.08 °, γ = 114.37 °
K ×2 at 0.1760 0.7937 0.4980; neighbours 10 O at 2.64–3.51 Å
Na ×2 at 0.1628 0.1267 0.9085; neighbours 7 O at 2.38–2.95 Å
Cu ×2 at 0.3352 0.8745 0.0864; neighbours 4 O at 1.95–1.99 Å
Si ×2 at 0.3062 0.1745 0.3597; neighbours 4 O at 1.58–1.63 Å
Si ×2 at 0.3482 0.6151 0.7769; neighbours 4 O at 1.58–1.64 Å
Si ×2 at 0.4599 0.2832 0.7118; neighbours 4 O at 1.58–1.63 Å
Si ×2 at 0.0627 0.3549 0.2239; neighbours 4 O at 1.58–1.64 Å
O ×2 at 0.4699 0.7926 0.9333; neighbours 1 Si at 1.58 Å, 1 Cu at 1.99 Å, 1 Na at 2.49 Å
O ×2 at 0.3551 0.1808 0.5301; neighbours 2 Si at 1.62 Å, 2 K at 2.70–3.24 Å
O ×2 at 0.4618 0.6638 0.6483; neighbours 2 Si at 1.62 Å, 1 K at 2.95 Å
O ×2 at 0.0538 0.8022 0.9413; neighbours 1 Si at 1.58 Å, 1 Cu at 1.98 Å, 2 Na at 2.38–2.49 Å
O ×2 at 0.2112 0.9564 0.2441; neighbours 1 Si at 1.58 Å, 1 Cu at 1.97 Å, 1 Na at 2.50 Å, 1 K at 3.08 Å
O ×2 at 0.0942 0.5651 0.7052; neighbours 2 Si at 1.63 Å, 2 K at 2.64–3.02 Å
O ×2 at 0.5806 0.8926 0.2297; neighbours 1 Si at 1.58 Å, 1 Cu at 1.95 Å, 1 Na at 2.43 Å, 1 K at 2.78 Å
O ×2 at 0.6684 0.5966 0.2226; neighbours 2 Si at 1.63 Å, 1 Na at 2.77 Å, 1 K at 3.51 Å
O ×2 at 0.2815 0.5564 0.2456; neighbours 2 Si at 1.62 Å, 1 K at 3.06 Å
O ×2 at 0.8720 0.7428 0.6601; neighbours 2 Si at 1.63 Å, 1 K at 2.79 Å, 1 Na at 2.95 Å
Volume 224.7 Å³ per formula unit, formation energy -1081 kcal/mol

ReSeCl
Space group C222_1 (No. 20), 72 atoms in the conventional cell
Cell: a = 11.296 Å, b = 13.879 Å, c = 11.186 Å
Re ×4 at 0.5000 0.1200 0.7500; neighbours 3 Cl at 2.34–2.44 Å, 2 Se at 2.52 Å, 4 Re at 2.61 Å
Re ×8 at 0.5674 0.2526 0.5996; neighbours 2 Cl at 2.47–2.49 Å, 3 Se at 2.47–2.51 Å, 4 Re at 2.60–2.62 Å
Re ×8 at 0.6482 0.2529 0.8192; neighbours 2 Cl at 2.46–2.50 Å, 3 Se at 2.48–2.52 Å, 4 Re at 2.60–2.62 Å
Re ×4 at 0.5000 0.6143 0.2500; neighbours 1 Cl at 2.37 Å, 4 Se at 2.51 Å, 4 Re at 2.61 Å
Se ×8 at 0.4216 0.1251 0.5396; neighbours 3 Re at 2.50 Å
Se ×8 at 0.2083 0.8801 0.6709; neighbours 3 Re at 2.51 Å
Se ×8 at 0.4228 0.6225 0.4605; neighbours 3 Re at 2.47–2.51 Å
Cl ×4 at 0.5000 0.0487 0.2500; neighbours 1 Re at 2.34 Å
Cl ×8 at 0.2981 0.8764 0.1737; neighbours 3 Re at 2.44–2.50 Å
Cl ×8 at 0.6476 0.2461 0.3945; neighbours 2 Re at 2.46 Å
Cl ×4 at 0.5000 0.5564 0.7500; neighbours 1 Re at 2.37 Å
Volume 73.1 Å³ per formula unit, formation energy -42 kcal/mol

Tl2Ba2Ca3Cu4O12
Space group I4/mmm (No. 139), 46 atoms in the conventional cell
Cell: a = 3.868 Å, c = 42.571 Å
Ba ×4 at 0.0000 0.0000 0.8448; neighbours 8 O at 2.72–2.87 Å
Ca ×4 at 0.5000 0.5000 0.5743; neighbours 8 O at 2.47–2.51 Å
Ca ×2 at 0.5000 0.5000 0.5000; neighbours 8 O at 2.49 Å
Tl ×4 at 0.0000 0.0000 0.7241; neighbours 5 O at 2.07–2.23 Å
Cu ×4 at 0.5000 0.5000 0.8898; neighbours 4 O at 1.93 Å
Cu ×4 at 0.0000 0.0000 0.5370; neighbours 4 O at 1.93 Å
O ×8 at 0.5000 0.0000 0.9631; neighbours 2 Cu at 1.93 Å, 4 Ca at 2.49 Å
O ×4 at 0.0000 0.0000 0.6755; neighbours 1 Tl at 2.07 Å, 4 Ba at 2.87 Å
O ×8 at 0.5000 0.0000 0.6103; neighbours 2 Cu at 1.93 Å, 2 Ca at 2.47 Å, 2 Ba at 2.72 Å
O ×4 at 0.0000 0.5000 0.7500; neighbours 4 Tl at 2.23 Å
Volume 318.5 Å³ per formula unit, formation energy -978 kcal/mol